# Crystal structure (calculated, from a machine-learned potential, ±0.03 eV/atom)

BaY2Se4
Space group Pnma (No. 62), 28 atoms in the conventional cell
Cell: a = 12.663 Å, b = 4.160 Å, c = 15.040 Å
Ba ×4 at 0.2405 0.2500 0.8350; neighbours 8 Se at 3.29–3.47 Å
Y ×4 at 0.0798 0.2500 0.0995; neighbours 6 Se at 2.82–2.88 Å
Y ×4 at 0.5642 0.2500 0.8913; neighbours 6 Se at 2.81–2.87 Å
Se ×4 at 0.0863 0.2500 0.4228; neighbours 3 Y at 2.81–2.86 Å, 2 Ba at 3.30 Å
Se ×4 at 0.2937 0.2500 0.1639; neighbours 3 Y at 2.87 Å, 2 Ba at 3.34 Å
Se ×4 at 0.3730 0.2500 0.4745; neighbours 3 Y at 2.85–2.87 Å, 2 Ba at 3.29 Å
Se ×4 at 0.4758 0.2500 0.7168; neighbours 3 Y at 2.82–2.85 Å, 2 Ba at 3.44–3.47 Å
Volume 198.1 Å³ per formula unit, formation energy -2.328 eV/atom

---

# Crystal structures (±0.03 eV per atom)

BaZrSe3
Space group P6_3/mmc (No. 194), 10 atoms in the conventional cell
Cell: a = 7.110 Å, c = 6.351 Å
Ba ×2 at 0.6667 0.3333 0.2500; neighbours 12 Se at 3.56–3.73 Å
Zr ×2 at 0.0000 0.0000 0.0000; neighbours 6 Se at 2.67 Å
Se ×6 at 0.8261 0.6522 0.7500; neighbours 2 Zr at 2.67 Å, 4 Ba at 3.56–3.73 Å
Volume 139.0 Å³ per formula unit, formation energy -9.25 eV per formula unit
Same arrangement of atoms: RbTiCl3, RbFeCl3, TlVCl3, CsCdBr3

BaZrSe3
Space group Pnma (No. 62), 20 atoms in the conventional cell
Cell: a = 8.985 Å, b = 4.013 Å, c = 14.879 Å
Ba ×4 at 0.0682 0.2500 0.1734; neighbours 9 Se at 3.27–3.77 Å
Zr ×4 at 0.1635 0.7500 0.4395; neighbours 6 Se at 2.56–2.77 Å
Se ×4 at 0.3332 0.2500 0.5049; neighbours 2 Zr at 2.70 Å, 3 Ba at 3.33–3.39 Å
Se ×4 at 0.0275 0.7500 0.6065; neighbours 3 Zr at 2.73–2.77 Å, 2 Ba at 3.39–3.77 Å
Se ×4 at 0.2879 0.7500 0.2849; neighbours 1 Zr at 2.56 Å, 4 Ba at 3.27 Å
Volume 134.1 Å³ per formula unit, formation energy -9.64 eV per formula unit

Ba15Zr14Se42
Space group R-3c (No. 167), 426 atoms in the conventional cell
Cell: a = 12.351 Å, c = 90.944 Å
Ba ×36 at 0.6651 0.9658 0.5498
Ba ×36 at 0.3521 0.0009 0.6483
Ba ×18 at 0.3551 0.3551 0.7500
Zr ×12 at 0.0000 0.0000 0.6396
Zr ×12 at 0.6667 0.3333 0.8000
Zr ×12 at 0.0000 0.0000 0.6755
Zr ×12 at 0.3333 0.6667 0.7345
Zr ×12 at 0.0000 0.0000 0.7129
Zr ×12 at 0.3333 0.6667 0.5636
Zr ×6 at 0.0000 0.0000 0.7500
Zr ×6 at 0.0000 0.0000 0.5000
Se ×36 at 0.4997 0.6543 0.5458
Se ×36 at 0.9775 0.1664 0.5512
Se ×36 at 0.8067 0.9078 0.7688
Se ×36 at 0.8345 0.5025 0.5268
Se ×36 at 0.5200 0.8366 0.6497
Se ×36 at 0.1554 0.6594 0.5812
Se ×36 at 0.8135 0.2923 0.6765
Volume 2002.5 Å³ per formula unit, formation energy -137.48 eV per formula unit